Crystal structure (calculated, from a machine-learned potential, ±0.03 eV per atom)

XeF6
Space group Pna2_1 (No. 33), 112 atoms in the conventional cell
Cell: a = 16.528 Å, b = 8.383 Å, c = 12.233 Å
Xe ×4 at 0.1220 0.7850 0.9378; neighbours 6 F at 1.84–2.17 Å
Xe ×4 at 0.3620 0.8776 0.2538; neighbours 6 F at 1.83–2.19 Å
Xe ×4 at 0.1166 0.7711 0.5596; neighbours 7 F at 1.84–2.46 Å
Xe ×4 at 0.1763 0.2730 0.2472; neighbours 6 F at 1.83–2.21 Å
F ×4 at 0.5242 0.1461 0.7636; neighbours 1 Xe at 1.90 Å
F ×4 at 0.0707 0.3135 0.2827; neighbours 1 Xe at 1.83 Å
F ×4 at 0.3635 0.5651 0.7561; neighbours 1 Xe at 1.87 Å
F ×4 at 0.7461 0.1804 0.7400; neighbours 1 Xe at 1.86 Å
F ×4 at 0.9519 0.3905 0.4361; neighbours 1 Xe at 1.91 Å
F ×4 at 0.9194 0.3587 0.2079; neighbours 1 Xe at 2.20 Å
F ×4 at 0.8145 0.1307 0.2932; neighbours 1 Xe at 2.17 Å
F ×4 at 0.1809 0.2760 0.4027; neighbours 1 Xe at 1.90 Å
F ×4 at 0.0421 0.9069 0.8696; neighbours 1 Xe at 1.87 Å
F ×4 at 0.9431 0.1681 0.5555; neighbours 1 Xe at 1.84 Å
F ×4 at 0.5260 0.8426 0.5135; neighbours 1 Xe at 1.86 Å
F ×4 at 0.9151 0.1064 0.9427; neighbours 1 Xe at 1.84 Å
F ×4 at 0.8247 0.5027 0.7397; neighbours 1 Xe at 1.88 Å
F ×4 at 0.8043 0.0641 0.0633; neighbours 1 Xe at 1.90 Å
F ×4 at 0.1332 0.3864 0.5982; neighbours 1 Xe at 1.91 Å
F ×4 at 0.8018 0.4417 0.3549; neighbours 1 Xe at 2.19 Å
F ×4 at 0.7366 0.8541 0.6420; neighbours 2 Xe at 2.21–2.46 Å
F ×4 at 0.8729 0.8339 0.2187; neighbours 1 Xe at 1.83 Å
F ×4 at 0.6395 0.2139 0.8923; neighbours 1 Xe at 1.86 Å
F ×4 at 0.6710 0.8337 0.4443; neighbours 1 Xe at 1.89 Å
F ×4 at 0.5459 0.5867 0.6281; neighbours 1 Xe at 1.87 Å
F ×4 at 0.6301 0.2171 0.1088; neighbours 1 Xe at 1.86 Å
F ×4 at 0.6683 0.5249 0.9843; neighbours 1 Xe at 1.86 Å
F ×4 at 0.8175 0.3084 0.5519; neighbours 1 Xe at 1.89 Å
Volume 105.9 Å³ per formula unit, formation energy -3.46 eV per formula unit